Relaxed crystal structures (calculated, machine-learned potential, ±1.2 kcal/mol per atom)

### PrCl3O6
Space group P2/c (No. 13), 20 atoms in the conventional cell
Cell: a = 6.824 Å, b = 5.706 Å, c = 8.402 Å, β = 110.75 °
Pr ×2 at 0.0000 0.1115 0.2500; neighbours 8 O at 2.35–2.56 Å, 8 Cl at 3.46–3.75 Å
Cl ×4 at 0.7380 0.6199 0.9864; neighbours 2 O at 1.55–1.60 Å, 3 Pr at 3.46–3.70 Å
Cl ×2 at 0.5000 0.1596 0.7500; neighbours 2 O at 1.56 Å, 2 Pr at 3.75 Å
O ×4 at 0.3491 0.0008 0.3028; neighbours 1 Cl at 1.56 Å, 1 Pr at 2.35 Å
O ×4 at 0.2260 0.4525 0.3609; neighbours 1 Cl at 1.55 Å, 1 Pr at 2.45 Å
O ×4 at 0.9325 0.2051 0.5247; neighbours 1 Cl at 1.60 Å, 2 Pr at 2.54–2.56 Å
Volume 153.0 Å³ per formula unit, formation energy -188 kcal/mol

### LuBi3
Space group P6_3/mmc (No. 194), 8 atoms in the conventional cell
Cell: a = 6.734 Å, c = 5.819 Å
Lu ×2 at 0.6667 0.3333 0.2500; neighbours 12 Bi at 3.37–3.45 Å
Bi ×6 at 0.3484 0.1742 0.7500; neighbours 8 Bi at 3.21–3.55 Å, 4 Lu at 3.37–3.45 Å
Volume 114.3 Å³ per formula unit, formation energy -27 kcal/mol

### AgCo3H2P3O12
Space group C2/c (No. 15), 84 atoms in the conventional cell
Cell: a = 11.883 Å, b = 12.168 Å, c = 6.482 Å, β = 114.19 °
Co ×4 at 0.0000 0.7756 0.2500; neighbours 6 O at 2.11–2.20 Å
Co ×8 at 0.2126 0.3377 0.6233; neighbours 6 O at 2.06–2.16 Å
Ag ×4 at 0.0000 0.4577 0.2500; neighbours 6 O at 2.36–2.75 Å
P ×4 at 0.0000 0.1828 0.2500; neighbours 4 O at 1.53–1.56 Å
P ×8 at 0.7806 0.3874 0.3881; neighbours 4 O at 1.52–1.59 Å
H ×8 at 0.6164 0.4879 0.3109; neighbours 1 O at 1.03 Å
O ×8 at 0.2162 0.3196 0.3057; neighbours 1 P at 1.52 Å, 2 Co at 2.07–2.09 Å
O ×8 at 0.3603 0.4061 0.1572; neighbours 1 H at 1.03 Å, 1 P at 1.59 Å, 1 Co at 2.20 Å
O ×8 at 0.8389 0.4997 0.3969; neighbours 1 P at 1.52 Å, 1 Co at 2.06 Å, 2 Ag at 2.36–2.51 Å
O ×8 at 0.8923 0.8914 0.7329; neighbours 1 P at 1.53 Å, 1 Co at 2.06 Å
O ×8 at 0.9640 0.7430 0.5370; neighbours 1 P at 1.56 Å, 2 Co at 2.11–2.16 Å, 1 Ag at 2.75 Å
O ×8 at 0.1569 0.3272 0.8872; neighbours 1 P at 1.52 Å, 2 Co at 2.08–2.11 Å
Volume 213.7 Å³ per formula unit, formation energy -921 kcal/mol

### YbCd2In
Space group Fm-3m (No. 225), 16 atoms in the conventional cell
Cell: a = 7.179 Å
Yb ×4 at 0.5000 0.0000 0.5000; neighbours 8 Cd at 3.11 Å, 6 In at 3.59 Å
Cd ×8 at 0.7500 0.2500 0.2500; neighbours 4 In at 3.11 Å, 4 Yb at 3.11 Å, 6 Cd at 3.59 Å
In ×4 at 0.5000 0.5000 0.5000; neighbours 8 Cd at 3.11 Å, 6 Yb at 3.59 Å
Volume 92.5 Å³ per formula unit, formation energy -27 kcal/mol

### Na3B5SO8
Space group P2_1/c (No. 14), 68 atoms in the conventional cell
Cell: a = 11.361 Å, b = 6.226 Å, c = 10.899 Å, β = 93.94 °
Na ×4 at 0.5252 0.6944 0.8020; neighbours 7 O at 2.30–2.83 Å
Na ×4 at 0.2140 0.0778 0.6476; neighbours 6 O at 2.52–2.85 Å, 1 S at 2.76 Å
Na ×4 at 0.9793 0.7803 0.1094; neighbours 2 O at 2.42–2.54 Å, 4 S at 2.71–3.35 Å
B ×4 at 0.3248 0.0089 0.9547; neighbours 3 O at 1.35–1.39 Å
B ×4 at 0.2991 0.5966 0.6729; neighbours 4 O at 1.43–1.50 Å
B ×4 at 0.1401 0.6190 0.8171; neighbours 2 O at 1.37 Å, 1 S at 1.82 Å
B ×4 at 0.6197 0.3435 0.9779; neighbours 3 O at 1.36–1.38 Å
B ×4 at 0.6870 0.6154 0.1271; neighbours 4 O at 1.44–1.49 Å
S ×4 at 0.9907 0.2447 0.1350; neighbours 1 B at 1.82 Å, 5 Na at 2.71–3.35 Å
O ×4 at 0.6187 0.1847 0.0664; neighbours 2 B at 1.38 Å, 1 Na at 2.37 Å
O ×4 at 0.3635 0.0240 0.2672; neighbours 2 B at 1.43 Å, 2 Na at 2.30–2.32 Å
O ×4 at 0.8095 0.9545 0.6139; neighbours 2 B at 1.37–1.47 Å, 2 Na at 2.42–2.85 Å
O ×4 at 0.1867 0.6832 0.7102; neighbours 2 B at 1.37–1.47 Å, 2 Na at 2.54–2.57 Å
O ×4 at 0.2779 0.0445 0.0636; neighbours 2 B at 1.35–1.49 Å, 1 Na at 2.64 Å
O ×4 at 0.6302 0.2902 0.8583; neighbours 2 B at 1.36–1.50 Å, 3 Na at 2.47–2.83 Å
O ×4 at 0.6801 0.6499 0.6407; neighbours 2 B at 1.36–1.47 Å, 2 Na at 2.57–2.59 Å
O ×4 at 0.6194 0.5547 0.0099; neighbours 2 B at 1.36–1.49 Å, 2 Na at 2.59–2.65 Å
Volume 192.3 Å³ per formula unit, formation energy -966 kcal/mol

### PbAs2S4
Space group Pnma (No. 62), 28 atoms in the conventional cell
Cell: a = 9.014 Å, b = 3.685 Å, c = 18.447 Å
As ×4 at 0.3318 0.2500 0.9970; neighbours 3 S at 2.26–2.46 Å
As ×4 at 0.0155 0.7500 0.8798; neighbours 3 S at 2.25–2.40 Å
Pb ×4 at 0.6529 0.2500 0.8125; neighbours 8 S at 2.86–3.46 Å
S ×4 at 0.8156 0.2500 0.9517; neighbours 2 As at 2.46 Å, 1 Pb at 2.96 Å
S ×4 at 0.4894 0.7500 0.9172; neighbours 1 As at 2.26 Å, 2 Pb at 3.05 Å
S ×4 at 0.1739 0.2500 0.8499; neighbours 2 As at 2.40 Å, 1 Pb at 3.00 Å
S ×4 at 0.6159 0.2500 0.2761; neighbours 1 As at 2.25 Å, 4 Pb at 2.86–3.46 Å
Volume 153.2 Å³ per formula unit, formation energy -38 kcal/mol

### CrHSe3O8
Space group P2_1/c (No. 14), 52 atoms in the conventional cell
Cell: a = 6.669 Å, b = 13.793 Å, c = 10.152 Å, β = 130.84 °
Cr ×4 at 0.4122 0.3353 0.0666; neighbours 6 O at 1.69–2.03 Å
H ×4 at 0.0073 0.2160 0.8576; neighbours 1 O at 0.98 Å
Se ×4 at 0.7657 0.1979 0.4121; neighbours 3 O at 1.67–1.86 Å
Se ×4 at 0.5316 0.3933 0.4309; neighbours 3 O at 1.63–1.92 Å
Se ×4 at 0.2493 0.4875 0.7875; neighbours 2 O at 1.71 Å
O ×4 at 0.0384 0.2801 0.9099; neighbours 1 H at 0.98 Å, 1 Se at 1.86 Å, 1 Cr at 2.03 Å
O ×4 at 0.5320 0.2157 0.1975; neighbours 1 Se at 1.67 Å, 1 Cr at 1.93 Å
O ×4 at 0.3299 0.3804 0.2147; neighbours 1 Se at 1.67 Å, 1 Cr at 2.01 Å
O ×4 at 0.4294 0.3045 0.9129; neighbours 1 Cr at 1.69 Å
O ×4 at 0.7268 0.9671 0.5359; neighbours 1 Se at 1.72 Å, 1 Cr at 2.00 Å
O ×4 at 0.2270 0.6114 0.7780; neighbours 1 Se at 1.71 Å, 1 Cr at 1.96 Å
O ×4 at 0.3017 0.9924 0.0258; neighbours 1 Se at 1.63 Å
O ×4 at 0.1797 0.8094 0.9937; neighbours 2 Se at 1.72–1.92 Å
Volume 176.6 Å³ per formula unit, formation energy -295 kcal/mol

### Li6V3P8O29
Space group P1 (No. 1), 92 atoms in the conventional cell
Cell: a = 9.613 Å, b = 9.617 Å, c = 13.710 Å, α = 89.44 °, β = 89.67 °, γ = 60.20 °
Li: neighbours 4 O at 1.81–2.32 Å
V: neighbours 6 O at 1.78–2.00 Å
P: neighbours 4 O at 1.46–1.60 Å
O: neighbours 1 to 2 P at 1.46–1.60 Å, 0 to 2 Li at 1.81–2.32 Å, 0 to 1 V at 1.78–2.00 Å
Volume 549.8 Å³ per formula unit, formation energy -2681 kcal/mol


Relaxed crystal structures (±0.05 eV per atom)

### MgScCrS4
Space group Imma (No. 74), 28 atoms in the conventional cell
Cell: a = 7.307 Å, b = 7.355 Å, c = 10.367 Å
Mg ×4; neighbours 4 S at 2.40–2.44 Å
Sc ×4; neighbours 6 S at 2.54–2.57 Å
Cr ×4; neighbours 6 S at 2.43–2.45 Å
S ×8; neighbours 1 Mg at 2.44 Å, 2 Cr at 2.45 Å, 1 Sc at 2.57 Å
S ×8; neighbours 1 Mg at 2.40 Å, 1 Cr at 2.43 Å, 2 Sc at 2.54 Å
Volume 139.3 Å³ per formula unit, formation energy -11.25 eV per formula unit

---

### Eu2Te4O11
Space group C2/c (No. 15), 68 atoms in the conventional cell
Cell: a = 12.465 Å, b = 5.157 Å, c = 16.095 Å, β = 106.01 °
Eu ×8; neighbours 8 O at 2.31–2.54 Å
Te ×8; neighbours 4 O at 1.83–2.38 Å
Te ×8; neighbours 3 O at 1.86–1.89 Å
O ×4; neighbours 2 Te at 1.99 Å
O ×8; neighbours 1 Te at 1.83 Å, 1 Eu at 2.32 Å
O ×8; neighbours 1 Te at 1.89 Å, 2 Eu at 2.44–2.54 Å
O ×8; neighbours 1 Te at 1.86 Å, 2 Eu at 2.31–2.51 Å
O ×8; neighbours 2 Te at 1.89–2.38 Å, 1 Eu at 2.46 Å
O ×8; neighbours 1 Te at 1.87 Å, 2 Eu at 2.34–2.38 Å
Volume 248.6 Å³ per formula unit, formation energy -32.90 eV per formula unit

---

### MgH2Sb2P2O10
Space group P1 (No. 1), 17 atoms in the conventional cell
Cell: a = 5.030 Å, b = 5.371 Å, c = 8.377 Å, α = 76.43 °, β = 77.30 °, γ = 81.74 °
Mg ×1; neighbours 5 O at 1.96–2.16 Å
Sb ×1; neighbours 5 O at 1.98–2.32 Å
Sb ×1; neighbours 4 O at 2.02–2.39 Å
P ×1; neighbours 4 O at 1.50–1.59 Å
P ×1; neighbours 4 O at 1.51–1.57 Å
H ×1; neighbours 1 O at 0.97 Å
H ×1; neighbours 1 O at 0.97 Å
O ×1; neighbours 1 H at 0.97 Å, 1 Mg at 1.96 Å, 1 Sb at 2.05 Å
O ×1; neighbours 1 P at 1.50 Å, 1 Sb at 2.32 Å
O ×1; neighbours 1 P at 1.57 Å, 1 Mg at 2.07 Å, 1 Sb at 2.23 Å
O ×1; neighbours 1 P at 1.55 Å, 1 Sb at 2.02 Å
O ×1; neighbours 1 P at 1.59 Å, 1 Sb at 2.06 Å, 1 Mg at 2.16 Å
O ×1; neighbours 1 P at 1.51 Å, 1 Mg at 1.96 Å
O ×1; neighbours 1 P at 1.53 Å, 1 Mg at 2.03 Å
O ×1; neighbours 1 P at 1.52 Å, 1 Sb at 2.22 Å
O ×1; neighbours 1 P at 1.55 Å, 1 Sb at 2.10 Å
O ×1; neighbours 1 H at 0.97 Å, 2 Sb at 1.98–2.39 Å
Volume 213.6 Å³ per formula unit, formation energy -34.64 eV per formula unit